## CrOF polymorphs (computed, ±7 meV/atom)

A) Pmmn, 32.5 Å³ per formula unit, relative energy 0 meV/atom
   Cr: 2 F at 1.93 Å, 4 O at 1.97 Å
   O: 4 Cr at 1.97 Å
   F: 2 Cr at 1.93 Å
B) P2_1/c, 30.8 Å³ per formula unit, relative energy 29 meV/atom
   Cr: 3 O at 1.88 Å, 3 F at 2.04–2.06 Å
   O: 3 Cr at 1.88 Å
   F: 3 Cr at 2.04–2.06 Å
C) Pnma, 33.3 Å³ per formula unit, relative energy 91 meV/atom
   Cr: 3 O at 1.90 Å, 3 F at 2.03–2.05 Å
   O: 3 Cr at 1.90 Å
   F: 3 Cr at 2.03–2.05 Å


## CrP2O6 polymorphs (±1.4 kcal/mol)

a) Cc, 116.2 Å³ per formula unit, energy above the lowest 8.4 kcal/mol; a = 7.600 Å, b = 8.380 Å, c = 14.733 Å, β = 97.9 °
   Cr: 5 O at 1.96–2.38 Å
   P: 4 O at 1.47–1.61 Å
   O: 1 to 2 P at 1.47–1.61 Å, 0 to 2 Cr at 1.96–2.38 Å

b) Pbca, 109.8 Å³ per formula unit, energy above the lowest 2.2 kcal/mol; a = 7.122 Å, b = 9.180 Å, c = 13.431 Å
   Cr: 5 O at 2.02–2.47 Å
   P: 4 O at 1.48–1.59 Å
   O: 1 to 2 P at 1.48–1.59 Å, 0 to 2 Cr at 2.02–2.47 Å

c) P-1, 106.5 Å³ per formula unit, energy above the lowest 3.0 kcal/mol; a = 4.935 Å, b = 6.460 Å, c = 7.085 Å, α = 84.1 °, β = 76.5 °, γ = 76.0 °
   Cr: 6 O at 2.01–2.49 Å
   P: 4 O at 1.47–1.61 Å
   O: 1 to 2 P at 1.47–1.61 Å, 0 to 2 Cr at 2.01–2.49 Å

d) C2/c, 112.0 Å³ per formula unit, energy above the lowest 0.0 kcal/mol; a = 12.692 Å, b = 8.225 Å, c = 9.857 Å, β = 119.4 °
   Cr: 6 O at 2.00–2.51 Å
   P: 4 O at 1.47–1.59 Å
   O: 1 to 2 P at 1.47–1.59 Å, 0 to 2 Cr at 2.00–2.51 Å

e) P2_1/c, 108.8 Å³ per formula unit, energy above the lowest 6.4 kcal/mol; a = 7.409 Å, b = 7.138 Å, c = 16.460 Å, β = 91.1 °
   Cr: 5 O at 1.99–2.41 Å
   P: 4 O at 1.47–1.61 Å
   O: 1 to 2 P at 1.47–1.61 Å, 0 to 2 Cr at 1.99–2.41 Å